# Polymorphs of LiMnBO4 (computed, machine-learned potential, ±1.1 kcal/mol)

1) Pnma, 55.3 Å³ per formula unit, energy above the lowest 0.0 kcal/mol; a = 9.319 Å, b = 5.413 Å, c = 4.389 Å
   Li (0.500, 0.500, 0.000): 6 O at 1.97–2.01 Å
   Mn (0.770, 0.750, 0.990): 6 O at 1.84–1.93 Å
   B (0.590, 0.750, 0.438): 4 O at 1.40–1.54 Å
   O (0.670, 0.539, 0.274): 1 B at 1.54 Å, 2 Mn at 1.91–1.93 Å, 1 Li at 2.00 Å
   O (0.946, 0.750, 0.183): 1 B at 1.44 Å, 1 Mn at 1.84 Å, 2 Li at 2.01 Å
   O (0.602, 0.750, 0.757): 1 B at 1.40 Å, 1 Mn at 1.87 Å, 2 Li at 1.97 Å

2) Pnma, 60.3 Å³ per formula unit, energy above the lowest 1.7 kcal/mol; a = 9.806 Å, b = 5.740 Å, c = 4.289 Å
   Li (0.775, 0.750, 0.985): 6 O at 1.98–2.18 Å
   Mn (0.000, 0.000, 0.500): 6 O at 1.87–1.95 Å
   B (0.913, 0.250, 0.912): 4 O at 1.44–1.61 Å
   O (0.940, 0.750, 0.253): 1 B at 1.61 Å, 2 Mn at 1.88 Å, 1 Li at 1.98 Å
   O (0.922, 0.250, 0.251): 1 B at 1.46 Å, 2 Mn at 1.95 Å, 1 Li at 2.18 Å
   O (0.856, 0.460, 0.781): 1 B at 1.44 Å, 1 Mn at 1.87 Å, 2 Li at 2.04–2.18 Å

* * *

# Polymorphs of LiMnC2O6 (±7 meV/atom)

1) Cc, 121.8 Å³ per formula unit, energy above the lowest 106 meV/atom; a = 5.336 Å, b = 11.939 Å, c = 7.842 Å, β = 102.8 °
   Li: 4 O at 1.89–2.09 Å
   Mn: 6 O at 1.91–2.22 Å, 1 C at 2.36 Å
   C: 3 O at 1.23–1.33 Å, 0 to 1 Mn at 2.36 Å
   O: 1 C at 1.23–1.33 Å, 0 to 1 Li at 1.89–2.09 Å, 1 Mn at 1.91–2.22 Å
2) P-1, 90.5 Å³ per formula unit, energy above the lowest 3 meV/atom; a = 4.646 Å, b = 5.556 Å, c = 7.287 Å, α = 105.8 °, β = 90.4 °, γ = 90.3 °
   Li: 6 O at 2.05–2.24 Å
   Mn: 6 O at 1.93–2.16 Å
   C: 3 O at 1.26–1.30 Å
   O: 1 C at 1.26–1.30 Å, 1 Mn at 1.93–2.16 Å, 1 Li at 2.05–2.24 Å
3) P-1, 90.6 Å³ per formula unit, energy above the lowest 0 meV/atom; a = 4.506 Å, b = 4.610 Å, c = 5.560 Å, α = 67.8 °, β = 66.2 °, γ = 61.9 °
   Li: 6 O at 2.05–2.20 Å
   Mn: 6 O at 1.94–2.18 Å
   C: 3 O at 1.26–1.30 Å
   O: 1 C at 1.26–1.30 Å, 1 Mn at 1.94–2.18 Å, 1 Li at 2.05–2.20 Å
4) P2_1/c, 130.6 Å³ per formula unit, energy above the lowest 97 meV/atom; a = 7.357 Å, b = 9.598 Å, c = 8.866 Å, β = 123.5 °
   Li: 4 O at 1.82–2.04 Å
   Mn: 5 O at 1.86–2.07 Å, 1 Mn at 2.61 Å
   C: 3 O at 1.23–1.31 Å
   O: 1 C at 1.23–1.31 Å, 0 to 1 Li at 1.82–2.04 Å, 0 to 1 Mn at 1.86–2.07 Å

* * *

# Polymorphs of LiMnCO4 (±1.1 kcal/mol)

a) P2_1/c, 76.2 Å³ per formula unit, energy above the lowest 12.7 kcal/mol
   Li: 5 O at 1.94–2.39 Å
   Mn: 5 O at 1.82–2.20 Å
   C: 3 O at 1.26–1.30 Å
   O: 1 C at 1.26 Å, 2 Li at 1.95–2.39 Å, 1 Mn at 2.20 Å
   O: 1 C at 1.30 Å, 1 Li at 1.94 Å, 1 Mn at 2.03 Å
   O: 1 C at 1.29 Å, 1 Li at 1.99 Å, 1 Mn at 2.01 Å
   O: 2 Mn at 1.82 Å, 1 Li at 1.95 Å

b) P2_1/c, 66.7 Å³ per formula unit, energy above the lowest 0.0 kcal/mol
   Li: 5 O at 2.00–2.15 Å
   Mn: 6 O at 1.87–2.44 Å, 1 Mn at 2.80 Å
   C: 3 O at 1.24–1.31 Å
   O: 1 C at 1.31 Å, 2 Mn at 2.01–2.44 Å, 1 Li at 2.15 Å
   O: 3 Mn at 1.87–2.15 Å, 1 Li at 2.01 Å
   O: 1 C at 1.30 Å, 1 Mn at 1.98 Å, 1 Li at 2.11 Å
   O: 1 C at 1.24 Å, 2 Li at 2.00 Å

* * *

# Polymorphs of LiMnCPO7 (±7 meV/atom)

a) P-1, 121.4 Å³ per formula unit, energy above the lowest 0 meV/atom; a = 4.875 Å, b = 6.025 Å, c = 8.390 Å, α = 96.6 °, β = 95.7 °, γ = 93.8 °
   Li: 4 O at 1.84–2.14 Å
   Mn: 6 O at 1.85–1.95 Å, 1 C at 2.34 Å
   P: 4 O at 1.52–1.54 Å
   C: 3 O at 1.21–1.33 Å, 1 Mn at 2.34 Å
   O: 0 to 1 C at 1.21–1.33 Å, 0 to 1 Li at 1.84–2.14 Å, 0 to 1 Mn at 1.85–1.95 Å, 0 to 1 P at 1.52–1.54 Å
b) P2_1/c, 127.4 Å³ per formula unit, energy above the lowest 7 meV/atom; a = 8.395 Å, b = 6.070 Å, c = 10.022 Å, β = 93.9 °
   Li: 5 O at 1.89–2.32 Å
   Mn: 6 O at 1.85–1.91 Å, 1 C at 2.34 Å
   P: 4 O at 1.52–1.54 Å
   C: 3 O at 1.21–1.33 Å, 1 Mn at 2.34 Å
   O: 0 to 1 C at 1.21–1.33 Å, 0 to 1 Mn at 1.85–1.91 Å, 0 to 1 Li at 1.89–2.32 Å, 0 to 1 P at 1.52–1.54 Å
c) P2_1/c, 130.5 Å³ per formula unit, energy above the lowest 6 meV/atom; a = 9.658 Å, b = 6.070 Å, c = 10.078 Å, β = 117.9 °
   Li: 5 O at 1.87–2.36 Å
   Mn: 6 O at 1.86–1.91 Å, 1 C at 2.35 Å
   P: 4 O at 1.52–1.54 Å
   C: 3 O at 1.21–1.33 Å, 1 Mn at 2.35 Å
   O: 0 to 1 C at 1.21–1.33 Å, 0 to 1 Mn at 1.86–1.91 Å, 0 to 1 Li at 1.87–2.36 Å, 0 to 1 P at 1.52–1.54 Å

* * *

# Polymorphs of LiMnCrTi3P6O24

1) R3, 432.4 Å³ per formula unit, relative energy 0 meV/atom; a = 8.494 Å, c = 20.761 Å
   Li: 6 O at 2.20–2.28 Å
   Ti: 6 O at 1.86–2.03 Å
   Mn: 6 O at 2.19–2.22 Å
   Cr: 6 O at 1.91–2.00 Å
   P: 4 O at 1.50–1.55 Å
   O: 1 P at 1.50–1.55 Å, 0 to 1 Ti at 1.86–2.03 Å, 0 to 1 Li at 2.20–2.28 Å, 0 to 1 Cr at 1.91–2.00 Å, 0 to 1 Mn at 2.19–2.22 Å
2) R32, 432.1 Å³ per formula unit, relative energy 0 meV/atom; a = 8.491 Å, c = 41.528 Å
   Li: 6 O at 2.22–2.27 Å
   Ti: 6 O at 1.86–2.00 Å
   Mn: 6 O at 2.19–2.23 Å
   Cr: 6 O at 1.92–2.00 Å
   P: 4 O at 1.50–1.55 Å
   O: 1 P at 1.50–1.55 Å, 0 to 1 Ti at 1.86–2.00 Å, 0 to 1 Li at 2.22–2.27 Å, 0 to 1 Cr at 1.92–2.00 Å, 0 to 1 Mn at 2.19–2.23 Å

* * *

# Polymorphs of LiMnF5

a) P2_12_12_1, 84.0 Å³ per formula unit, energy above the lowest 5 meV/atom; a = 4.809 Å, b = 6.341 Å, c = 11.016 Å
   Li (0.085, 0.586, 0.203): 5 F at 1.91–2.07 Å
   Mn (0.339, 0.106, 0.081): 6 F at 1.74–1.91 Å
   F (0.177, 0.890, 0.151): 1 Mn at 1.75 Å, 1 Li at 2.06 Å
   F (0.636, 0.074, 0.170): 1 Mn at 1.74 Å, 1 Li at 1.94 Å
   F (0.181, 0.268, 0.195): 1 Mn at 1.79 Å, 2 Li at 2.06–2.07 Å
   F (0.466, 0.948, 0.961): 1 Mn at 1.77 Å, 1 Li at 1.91 Å
   F (0.513, 0.345, 0.014): 2 Mn at 1.89–1.91 Å

b) P-1, 90.4 Å³ per formula unit, energy above the lowest 12 meV/atom; a = 5.422 Å, b = 5.423 Å, c = 6.954 Å, α = 102.3 °, β = 102.0 °, γ = 108.4 °
   Li (0.684, 0.317, 0.250): 4 F at 1.84–1.86 Å
   Mn (0.000, 0.000, 0.500): 6 F at 1.77–1.86 Å
   Mn (0.000, 0.000, 0.000): 6 F at 1.77–1.86 Å
   F (0.925, 0.077, 0.751): 2 Mn at 1.86 Å
   F (0.709, 0.061, 0.385): 1 Mn at 1.77 Å, 1 Li at 1.86 Å
   F (0.054, 0.706, 0.882): 1 Mn at 1.77 Å, 1 Li at 1.86 Å
   F (0.794, 0.650, 0.444): 1 Mn at 1.78 Å, 1 Li at 1.84 Å
   F (0.351, 0.200, 0.055): 1 Mn at 1.78 Å, 1 Li at 1.84 Å

c) I4_1/a, 83.8 Å³ per formula unit, energy above the lowest 0 meV/atom; a = 15.001 Å, c = 5.957 Å; origin choice 2
   Li (0.395, 0.568, 0.247): 6 F at 1.94–2.27 Å
   Mn (0.303, 0.357, 0.508): 6 F at 1.74–1.92 Å
   F (0.227, 0.391, 0.729): 1 Mn at 1.81 Å, 2 Li at 1.94–2.16 Å
   F (0.226, 0.401, 0.276): 2 Mn at 1.90–1.92 Å, 1 Li at 2.27 Å
   F (0.504, 0.998, 0.737): 1 Mn at 1.74 Å, 1 Li at 1.94 Å
   F (0.624, 0.164, 0.284): 1 Mn at 1.76 Å, 1 Li at 1.94 Å
   F (0.427, 0.128, 0.036): 1 Mn at 1.74 Å, 1 Li at 1.97 Å

d) P-1, 79.9 Å³ per formula unit, energy above the lowest 10 meV/atom; a = 4.979 Å, b = 5.247 Å, c = 6.893 Å, α = 109.3 °, β = 97.6 °, γ = 104.6 °
   Li (0.482, 0.687, 0.220): 5 F at 1.90–2.21 Å
   Mn (0.000, 0.500, 0.500): 6 F at 1.77–1.86 Å
   Mn (0.000, 0.000, 0.000): 6 F at 1.77–1.85 Å
   F (0.179, 0.369, 0.665): 1 Mn at 1.77 Å, 1 Li at 1.90 Å
   F (0.672, 0.322, 0.541): 1 Mn at 1.77 Å, 1 Li at 1.92 Å
   F (0.290, 0.302, 0.032): 1 Mn at 1.78 Å, 2 Li at 1.91–2.21 Å
   F (0.953, 0.167, 0.271): 2 Mn at 1.85 Å
   F (0.754, 0.141, 0.898): 1 Mn at 1.77 Å, 1 Li at 1.90 Å